Crystal structure (calculated, from a machine-learned potential, ±0.7 kcal/mol per atom)

### CsCr2S4
Space group Pmmn (No. 59), 28 atoms in the conventional cell, origin choice 2
Cell: a = 6.785 Å, b = 16.531 Å, c = 5.890 Å
Cs ×2 at 0.7500 0.7500 0.3698; neighbours 6 S at 3.34–3.47 Å
Cs ×2 at 0.7500 0.2500 0.0243; neighbours 6 S at 3.34–3.45 Å
Cr ×4 at 0.7500 0.0014 0.0078; neighbours 6 S at 2.37 Å
Cr ×4 at 0.0000 0.0000 0.5000; neighbours 6 S at 2.37–2.39 Å
S ×8 at 0.0002 0.0814 0.8332; neighbours 3 Cr at 2.37 Å, 2 Cs at 3.45–3.47 Å
S ×4 at 0.7500 0.9200 0.6760; neighbours 3 Cr at 2.37 Å, 1 Cs at 3.34 Å
S ×4 at 0.7500 0.0827 0.3418; neighbours 3 Cr at 2.37 Å, 1 Cs at 3.34 Å
Volume 165.1 Å³ per formula unit, formation energy -160 kcal/mol